M2RuH6, M = Mg, Ca and Sr, space group Fm-3m (No. 225) (computed, ±0.05 eV/atom)

compound  a (Å)  M–H distance (Å)  energy of formation (eV/atom)
Mg2RuH6   6.564  2.32              -0.367
Ca2RuH6   7.155  2.53              -0.647
Sr2RuH6   7.530  2.67              -0.645